# YbXAg2 (Fm-3m), X = Pr, Nd, Pm, Sm and Eu (calculated, ±0.05 eV/atom)

- YbPrAg2: a 7.359 Å, X–Ag distance 3.19 Å, formation energy -0.276 eV/atom
- YbNdAg2: a 7.335 Å, X–Ag distance 3.18 Å, formation energy -0.273 eV/atom
- YbPmAg2: a 7.308 Å, X–Ag distance 3.16 Å, formation energy -0.271 eV/atom
- YbSmAg2: a 7.301 Å, X–Ag distance 3.16 Å, formation energy -0.276 eV/atom
- YbEuAg2: a 7.469 Å, X–Ag distance 3.23 Å, formation energy -0.253 eV/atom

* * *

# Polymorphs of YbCuAl (±7 meV/atom)

a) P-62m, 56.4 Å³ per formula unit, energy above the lowest 0 meV/atom
   Yb: 5 Cu at 2.90 Å, 6 Al at 3.15–3.23 Å, 6 Yb at 3.62–4.04 Å
   Al: 4 Cu at 2.59–2.73 Å, 2 Al at 2.82 Å, 6 Yb at 3.15–3.23 Å
   Cu: 3 Al at 2.73 Å, 6 Yb at 2.90 Å
   Cu: 6 Al at 2.59 Å, 3 Yb at 2.91 Å

b) Imma, 55.4 Å³ per formula unit, energy above the lowest 20 meV/atom
   Yb: 6 Cu at 3.09–3.19 Å, 6 Al at 3.12–3.19 Å, 4 Yb at 3.28–3.33 Å
   Al: 4 Cu at 2.68 Å, 2 Al at 2.72 Å, 6 Yb at 3.12–3.19 Å
   Cu: 4 Al at 2.68 Å, 2 Cu at 2.73 Å, 6 Yb at 3.09–3.19 Å

* * *

# Polymorphs of YbAlO3

1) Pm-3m, 48.5 Å³ per formula unit, relative energy 105 meV/atom; a = 3.646 Å
   Yb (0.500, 0.500, 0.500): 12 O at 2.58 Å
   Al (0.000, 0.000, 0.000): 6 O at 1.82 Å
   O (0.500, 0.000, 0.000): 2 Al at 1.82 Å, 4 Yb at 2.58 Å
2) P6_3/mmc, 56.5 Å³ per formula unit, relative energy 0 meV/atom; a = 3.387 Å, c = 11.372 Å
   Yb (0.000, 0.000, 0.500): 8 O at 2.21–2.84 Å
   Al (0.667, 0.333, 0.750): 5 O at 1.81–1.96 Å
   O (0.667, 0.333, 0.591): 1 Al at 1.81 Å, 3 Yb at 2.21 Å
   O (0.000, 0.000, 0.750): 3 Al at 1.96 Å, 2 Yb at 2.84 Å

* * *

# Polymorphs of YbAu3 (±0.6 kcal/mol)

a) Pmmn, 74.8 Å³ per formula unit, energy above the lowest 0.0 kcal/mol; a = 4.935 Å, b = 5.918 Å, c = 5.122 Å; origin choice 2
   Yb (0.750, 0.750, 0.657): 12 Au at 2.95–3.01 Å, 4 Yb at 4.17 Å
   Au (0.250, 0.504, 0.838): 8 Au at 2.90–3.01 Å, 4 Yb at 2.95–3.01 Å
   Au (0.750, 0.250, 0.673): 8 Au at 2.90–3.01 Å, 4 Yb at 2.96–2.99 Å
b) P6_3/mmc, 75.9 Å³ per formula unit, energy above the lowest 3.4 kcal/mol; a = 6.012 Å, c = 4.848 Å
   Yb (0.667, 0.333, 0.250): 12 Au at 3.01 Å, 6 Yb at 4.23 Å
   Au (0.323, 0.162, 0.750): 8 Au at 2.91–3.10 Å, 4 Yb at 3.01 Å

* * *

# Polymorphs of YbAuGe (±1.9 kJ/mol)

a) P-6m2, 60.8 Å³ per formula unit, energy above the lowest 0.0 kJ/mol; a = 4.462 Å, c = 3.529 Å
   Yb (0.667, 0.333, 0.000): 6 Ge at 3.12 Å, 6 Au at 3.12 Å, 8 Yb at 3.53–4.46 Å
   Ge (0.333, 0.667, 0.500): 3 Au at 2.58 Å, 6 Yb at 3.12 Å
   Au (0.000, 0.000, 0.500): 3 Ge at 2.58 Å, 6 Yb at 3.12 Å
b) C2/m, 60.8 Å³ per formula unit, energy above the lowest 3.2 kJ/mol; a = 10.492 Å, b = 4.417 Å, c = 7.137 Å, β = 132.7 °
   Yb (0.456, 0.000, 0.195): 6 Ge at 3.07–3.27 Å, 6 Au at 3.07–3.23 Å, 6 Yb at 3.48–4.42 Å
   Ge (0.155, 0.000, 0.600): 1 Ge at 2.52 Å, 3 Au at 2.56–2.84 Å, 6 Yb at 3.07–3.27 Å
   Au (0.324, 0.500, 0.776): 3 Ge at 2.56–2.84 Å, 1 Au at 2.80 Å, 6 Yb at 3.07–3.23 Å

* * *

# Polymorphs of YbAu (±7 meV/atom)

a) Pnma, 48.2 Å³ per formula unit, relative energy 0 meV/atom
   Yb: 7 Au at 3.03–3.10 Å, 10 Yb at 3.82–4.58 Å
   Au: 2 Au at 2.90 Å, 7 Yb at 3.03–3.10 Å
b) Pm-3m, 45.1 Å³ per formula unit, relative energy 11 meV/atom
   Yb: 8 Au at 3.08 Å, 6 Yb at 3.56 Å
   Au: 8 Yb at 3.08 Å